## Sm2Zn17 polymorphs (calculated, ±12 kJ/mol)

1) R-3m, 304.8 Å³ per formula unit, energy above the lowest 0.0 kJ/mol
   Sm: 19 Zn at 3.10–3.44 Å, 1 Sm at 4.32 Å
   Zn: 9 Zn at 2.55–2.86 Å, 3 Sm at 3.21–3.44 Å
   Zn: 13 Zn at 2.61–2.96 Å, 1 Sm at 3.10 Å
   Zn: 10 Zn at 2.58–2.73 Å, 2 Sm at 3.41 Å
   Zn: 10 Zn at 2.58–2.96 Å, 2 Sm at 3.17 Å

2) P6_3/mmc, 304.9 Å³ per formula unit, energy above the lowest 0.9 kJ/mol
   Sm: 18 Zn at 3.14–3.46 Å, 2 Sm at 4.38 Å
   Sm: 20 Zn at 3.08–3.39 Å
   Zn: 13 Zn at 2.60–2.95 Å, 1 Sm at 3.08 Å
   Zn: 10 Zn at 2.59–2.74 Å, 2 Sm at 3.39 Å
   Zn: 10 Zn at 2.59–2.95 Å, 2 Sm at 3.14–3.19 Å
   Zn: 9 Zn at 2.54–2.86 Å, 3 Sm at 3.23–3.46 Å


## Sm2Zr8O19 polymorphs (±4 kcal/mol)

a) P-4m2, 339.9 Å³ per formula unit, relative energy 1.7 kcal/mol; a = 3.611 Å, c = 26.070 Å
   Sm: 6 O at 2.14–2.40 Å
   Zr: 8 O at 2.12–2.31 Å
   O: 0 to 4 Zr at 2.12–2.31 Å, 0 to 4 Sm at 2.14–2.40 Å

b) Pmm2, 342.2 Å³ per formula unit, relative energy 0.0 kcal/mol; a = 3.591 Å, b = 3.632 Å, c = 26.231 Å
   Sm: 6 O at 2.13–2.44 Å
   Zr: 8 O at 2.09–2.36 Å
   O: 0 to 4 Zr at 2.09–2.36 Å, 0 to 4 Sm at 2.13–2.44 Å


## Sm3Ag polymorphs (±3 kJ/mol)

1) P-1, 112.4 Å³ per formula unit, energy above the lowest 0.0 kJ/mol
   Sm: 4 Ag at 2.98–4.00 Å, 10 Sm at 3.43–4.09 Å
   Sm: 4 Ag at 2.98–3.97 Å, 10 Sm at 3.44–4.08 Å
   Sm: 4 Ag at 2.98–3.99 Å, 10 Sm at 3.43–4.09 Å
   Ag: 12 Sm at 2.98–4.00 Å
2) I4/mmm, 109.0 Å³ per formula unit, energy above the lowest 31.4 kJ/mol
   Sm: 12 Sm at 3.28–4.64 Å, 4 Ag at 3.44 Å
   Sm: 4 Ag at 3.28 Å, 12 Sm at 3.44–4.64 Å
   Ag: 12 Sm at 3.28–3.44 Å


## Sm3Al polymorphs (±7 meV/atom)

1) P6_3/mmc, 108.3 Å³ per formula unit, energy above the lowest 0 meV/atom; a = 6.821 Å, c = 5.375 Å
   Sm (0.825, 0.175, 0.750): 14 Sm at 3.23–4.94 Å, 4 Al at 3.27–3.41 Å
   Al (0.667, 0.333, 0.250): 12 Sm at 3.27–3.41 Å
2) Pm-3m, 108.6 Å³ per formula unit, energy above the lowest 12 meV/atom; a = 4.771 Å
   Sm (0.500, 0.000, 0.000): 14 Sm at 3.37–4.77 Å, 4 Al at 3.37 Å
   Al (0.500, 0.500, 0.500): 12 Sm at 3.37 Å


## Sm3Cd polymorphs

A) I4/mmm, 113.5 Å³ per formula unit, relative energy 30 meV/atom; a = 4.784 Å, c = 9.921 Å
   Sm (0.500, 0.000, 0.750): 12 Sm at 3.38–4.78 Å, 4 Cd at 3.45 Å
   Sm (0.500, 0.500, 0.000): 4 Cd at 3.38 Å, 12 Sm at 3.45–4.78 Å
   Cd (0.000, 0.000, 0.000): 12 Sm at 3.38–3.45 Å

B) P6_3/mmc, 114.0 Å³ per formula unit, relative energy 0 meV/atom; a = 6.911 Å, c = 5.513 Å
   Sm (0.345, 0.173, 0.750): 12 Sm at 3.33–4.79 Å, 4 Cd at 3.36–3.46 Å
   Cd (0.667, 0.333, 0.250): 12 Sm at 3.36–3.46 Å


## Sm3Er polymorphs (±0.6 kcal/mol)

A) Pm-3m, 126.1 Å³ per formula unit, relative energy 1.1 kcal/mol
   Sm: 4 Er at 3.55 Å, 8 Sm at 3.55 Å
   Er: 12 Sm at 3.55 Å

B) P6_3/mmc, 127.4 Å³ per formula unit, relative energy 0.0 kcal/mol
   Sm: 4 Er at 3.53–3.58 Å, 8 Sm at 3.54–3.61 Å
   Er: 12 Sm at 3.53–3.58 Å